## AXGe3, space group I4mm: formation energy in kcal/mol (calculated, ±1.2 kcal/mol per atom)

| A \ X | Co | Rh | Ir |
| --- | --- | --- | --- |
| La | -75 | -93 | -88 |
| Ce | -77 | -92 | -87 |
| Pr | -75 | -91 |  |
| Eu | -57 | -75 | -69 |

* * *

## AMg14X, space group P-6m2: volume per formula unit in Å³ (±2%)

| A \ X | Ti | V | Mn | Cu | Zn |
| --- | --- | --- | --- | --- | --- |
| Na | 362.3 | 359.8 | 361.8 | 354.6 | 360.3 |
| K | 380.7 |  |  | 373.8 | 380.2 |
| Rb | 387.9 | 385.7 | 389.7 | 381.8 |  |

* * *

## ANi2X2, space group I4/mmm: lattice parameter a in Å (±0.7%)

| A \ X | P | As | Sb |
| --- | --- | --- | --- |
| La | 4.00 | 4.13 |  |
| Ce | 3.95 | 4.09 |  |
| Pr | 3.94 | 4.07 | 4.32 |
| Nd | 3.93 | 4.06 | 4.31 |
| Sm | 3.90 | 4.04 | 4.30 |
| Eu | 3.92 | 4.09 | 4.37 |
| Gd | 3.88 | 4.02 | 4.27 |

* * *

## AX4As12, space group Im-3: formation energy in kJ/mol (±5 kJ/mol per atom)

| A \ X | Fe | Ru | Os |
| --- | --- | --- | --- |
| La | -708 |  | -712 |
| Ce | -730 | -918 | -720 |
| Pr | -699 | -893 |  |
| Nd | -690 |  | -680 |

* * *

## A2X17, space group P6_3/mmc: volume per formula unit in Å³ (±2%)

| A \ X | Co | Ni | Zn |
| --- | --- | --- | --- |
| Er | 237.8 | 233.3 | 298.1 |
| Tm | 237.1 |  | 297.6 |
| Lu |  | 231.5 | 295.9 |

* * *

## AX3, space group R-3m: formation energy in eV/atom (±0.05 eV/atom)

A \ X,Fe,Co,Ni
Sm,-0.006,-0.123,-0.370
Tb,-0.041,-0.159,-0.395
Dy,-0.050,-0.172,-0.406
Ho,-0.056,-0.180,-0.414
Er,-0.067,-0.190,-0.418
Tm,-0.075,-0.198,-0.422